# Mixtures of solids and their lowest-energy products at 0 K (calculated)

CrTe3 + 2 Tl2Te = 3 TlTe + CrTlTe2
Formation energies (kcal/mol): CrTe3 -21.3; Tl2Te -17.5; TlTe -9.8; CrTlTe2 -30.9.
ΔE = 3×(-9.8) + 1×(-30.9) − 1×(-21.3) − 2×(-17.5) ≈ -4 ± 7 kcal/mol

AsF3 + CdF2: no products of lower energy found


PrI3 + HfI4: no products of lower energy found
NdCl3 + Be: no products of lower energy found